Lowest-energy products of mixtures of solids, 0 K (calculated)

ThF4 + PbF4: no products of lower energy found

Lu2O3 + Tm: no products of lower energy found

8 Eu2S3 + 4 ThS2 = 5 Eu3S4 + EuS2 + 2 Th2S5
Formation energies (kcal/mol): Eu2S3 -232.0; ThS2 -159.5; Eu3S4 -350.6; EuS2 -118.8; Th2S5 -324.4.
ΔE = 5×(-350.6) + 1×(-118.8) + 2×(-324.4) − 8×(-232.0) − 4×(-159.5) ≈ -27 ± 20 kcal/mol

OsSe2 + ReSe2: no products of lower energy found

CoS + Ag2S = 2 Ag + CoS2
Formation energies (kcal/mol): CoS -19.7; Ag2S -7.1; Ag 0.0; CoS2 -34.5.
ΔE = 2×(0.0) + 1×(-34.5) − 1×(-19.7) − 1×(-7.1) ≈ -8 ± 4 kcal/mol

Rb2Te + Ba = 2 Rb + BaTe
Formation energies (kcal/mol): Rb2Te -81; Ba 0; Rb 0; BaTe -97.
ΔE = 2×(0) + 1×(-97) − 1×(-81) − 1×(0) = -16 ± 4 kcal/mol